Crystal structures (computed, from a machine-learned potential, ±0.05 eV/atom)

Mo6Mn6P7
Space group P-6 (No. 174), 19 atoms in the conventional cell
Cell: a = 9.370 Å, c = 3.309 Å
Mn ×3 at 0.4693 0.1250 0.0000; neighbours 5 P at 2.50–2.56 Å, 8 Mn at 2.72–3.31 Å, 4 Mo at 3.03–3.47 Å
Mn ×3 at 0.4082 0.3184 0.5000; neighbours 4 P at 2.28–2.43 Å, 6 Mn at 2.72–3.31 Å, 4 Mo at 2.75–3.02 Å
Mo ×3 at 0.1572 0.9550 0.5000; neighbours 5 P at 2.46 Å, 6 Mo at 2.94–3.31 Å, 4 Mn at 3.01–3.03 Å
Mo ×3 at 0.5280 0.8203 0.0000; neighbours 5 P at 2.44–2.54 Å, 4 Mn at 2.75–3.47 Å, 6 Mo at 2.88–3.31 Å
P ×3 at 0.3868 0.8974 0.5000; neighbours 3 Mn at 2.43–2.50 Å, 5 Mo at 2.44–2.49 Å
P ×3 at 0.2240 0.1736 0.0000; neighbours 3 Mn at 2.28–2.56 Å, 5 Mo at 2.46–2.54 Å
P ×1 at 0.6667 0.3333 0.5000; neighbours 9 Mn at 2.35–2.52 Å
Volume 251.6 Å³ per formula unit, formation energy −0.546 eV/atom

TlMgFeV4S8
Space group Cm (No. 8), 30 atoms in the conventional cell
Cell: a = 18.431 Å, b = 3.414 Å, c = 8.928 Å, β = 107.12 °
Mg ×2 at 0.3631 0.0000 0.8536; neighbours 5 S at 2.46–2.56 Å
Tl ×2 at 0.0417 0.5000 0.9977; neighbours 7 S at 2.91–3.53 Å
V ×2 at 0.2928 0.0000 0.1851; neighbours 6 S at 2.41–2.47 Å, 1 V at 2.80 Å
V ×2 at 0.1987 0.5000 0.8263; neighbours 6 S at 2.41–2.50 Å
V ×2 at 0.3353 0.0000 0.5134; neighbours 6 S at 2.35–2.57 Å, 1 V at 2.80 Å
V ×2 at 0.1468 0.5000 0.4762; neighbours 6 S at 2.36–2.57 Å
Fe ×2 at 0.0151 0.0000 0.4701; neighbours 5 S at 2.27–2.43 Å
S ×2 at 0.1683 0.0000 0.9898; neighbours 3 V at 2.42–2.44 Å, 2 Tl at 2.91 Å
S ×2 at 0.3283 0.5000 0.0190; neighbours 2 Mg at 2.46 Å, 3 V at 2.47–2.50 Å
S ×2 at 0.2313 0.0000 0.6517; neighbours 5 V at 2.50–2.57 Å, 1 Mg at 2.56 Å
S ×2 at 0.2546 0.5000 0.3474; neighbours 5 V at 2.45–2.57 Å
S ×2 at 0.0857 0.0000 0.3004; neighbours 1 Fe at 2.27 Å, 2 V at 2.37 Å, 2 Tl at 3.10 Å
S ×2 at 0.4069 0.5000 0.6950; neighbours 2 V at 2.45 Å, 2 Mg at 2.50 Å, 2 Tl at 3.53 Å
S ×2 at 0.4202 0.0000 0.3613; neighbours 2 V at 2.35–2.41 Å, 2 Fe at 2.43 Å
S ×2 at 0.0716 0.5000 0.6490; neighbours 2 V at 2.36–2.41 Å, 2 Fe at 2.36 Å, 1 Tl at 3.32 Å
Volume 268.4 Å³ per formula unit, formation energy −0.962 eV/atom

Sc2ZnTl
Space group Fm-3m (No. 225), 16 atoms in the conventional cell
Cell: a = 6.906 Å
Sc ×8 at 0.7500 0.7500 0.2500; neighbours 4 Tl at 2.99 Å, 4 Zn at 2.99 Å, 6 Sc at 3.45 Å
Tl ×4 at 0.0000 0.0000 0.5000; neighbours 8 Sc at 2.99 Å
Zn ×4 at 0.5000 0.0000 0.5000; neighbours 8 Sc at 2.99 Å
Volume 82.3 Å³ per formula unit, formation energy −0.375 eV/atom
Same arrangement of atoms: LiCe2Pb, Ca2AuSb, Y2ZnTl, Ac2ZnIn

CsRb2GdCl6
Space group Fm-3m (No. 225), 40 atoms in the conventional cell
Cell: a = 11.653 Å
Cs ×4 at 0.5000 0.0000 0.5000; neighbours 6 Cl at 3.19 Å
Rb ×8 at 0.2500 0.7500 0.7500; neighbours 12 Cl at 4.13 Å
Gd ×4 at 0.0000 0.5000 0.0000; neighbours 6 Cl at 2.64 Å
Cl ×24 at 0.2266 0.0000 0.5000; neighbours 1 Gd at 2.64 Å, 1 Cs at 3.19 Å, 4 Rb at 4.13 Å
Volume 395.6 Å³ per formula unit, formation energy −2.339 eV/atom
Same arrangement of atoms: Sr2TbWO6, Ba2InTaO6, Sr2EuNbO6, Rb2NaInBr6

MgBi2
Space group P2_1/m (No. 11), 6 atoms in the conventional cell
Cell: a = 3.351 Å, b = 5.624 Å, c = 9.143 Å, β = 93.34 °
Mg ×2 at 0.5053 0.7500 0.1300; neighbours 8 Bi at 3.07–3.31 Å, 2 Mg at 3.35 Å
Bi ×2 at 0.0227 0.7500 0.4178; neighbours 2 Mg at 3.07–3.17 Å, 6 Bi at 3.20–3.68 Å
Bi ×2 at 0.9739 0.7500 0.8422; neighbours 6 Mg at 3.09–3.31 Å, 4 Bi at 3.35–3.68 Å
Volume 86.0 Å³ per formula unit, formation energy −0.079 eV/atom

Tl4TiS4
Space group P2_1/c (No. 14), 36 atoms in the conventional cell
Cell: a = 8.255 Å, b = 8.140 Å, c = 15.188 Å, β = 104.35 °
Ti ×4 at 0.2926 0.3879 0.6220; neighbours 4 S at 2.25–2.28 Å
Tl ×4 at 0.8910 0.2144 0.3588; neighbours 5 S at 2.94–3.52 Å
Tl ×4 at 0.3138 0.3943 0.3722; neighbours 4 S at 2.99–3.40 Å
Tl ×4 at 0.0921 0.8232 0.3897; neighbours 5 S at 2.91–3.54 Å
Tl ×4 at 0.4672 0.9961 0.3722; neighbours 4 S at 2.93–3.40 Å
S ×4 at 0.3207 0.6130 0.5380; neighbours 1 Ti at 2.28 Å, 4 Tl at 2.97–3.08 Å
S ×4 at 0.2034 0.1656 0.5354; neighbours 1 Ti at 2.25 Å, 5 Tl at 2.94–3.54 Å
S ×4 at 0.1100 0.4448 0.7063; neighbours 1 Ti at 2.25 Å, 5 Tl at 2.91–3.52 Å
S ×4 at 0.5472 0.3274 0.7145; neighbours 1 Ti at 2.27 Å, 4 Tl at 2.93–3.14 Å
Volume 247.2 Å³ per formula unit, formation energy −0.709 eV/atom

CaYP7O20
Space group C2/c (No. 15), 116 atoms in the conventional cell
Cell: a = 24.690 Å, b = 6.863 Å, c = 10.651 Å, β = 107.57 °
Ca ×4 at 0.0000 0.0000 0.0000; neighbours 6 O at 2.27–2.35 Å
Y ×4 at 0.2500 0.7500 0.0000; neighbours 6 O at 2.22–2.24 Å
P ×8 at 0.1786 0.4260 0.1695; neighbours 4 O at 1.48–1.60 Å
P ×4 at 0.5000 0.8580 0.2500; neighbours 4 O at 1.46–1.63 Å
P ×8 at 0.0879 0.6298 0.2421; neighbours 4 O at 1.45–1.57 Å
P ×8 at 0.1404 0.1214 0.9604; neighbours 4 O at 1.46–1.62 Å
O ×8 at 0.1396 0.2979 0.8588; neighbours 2 P at 1.57–1.62 Å
O ×8 at 0.1814 0.9750 0.9419; neighbours 1 P at 1.48 Å, 1 Y at 2.24 Å
O ×8 at 0.1947 0.5742 0.0864; neighbours 1 P at 1.48 Å, 1 Y at 2.22 Å
O ×8 at 0.2840 0.8965 0.1945; neighbours 1 P at 1.48 Å, 1 Y at 2.23 Å
O ×8 at 0.0115 0.2586 0.1392; neighbours 1 P at 1.46 Å, 1 Ca at 2.27 Å
O ×8 at 0.1157 0.4744 0.1733; neighbours 2 P at 1.57–1.60 Å
O ×8 at 0.0520 0.5087 0.3126; neighbours 2 P at 1.56–1.63 Å
O ×8 at 0.0566 0.7812 0.1544; neighbours 1 P at 1.45 Å, 1 Ca at 2.35 Å
O ×8 at 0.1700 0.2222 0.0990; neighbours 2 P at 1.57–1.59 Å
O ×8 at 0.0817 0.0679 0.9489; neighbours 1 P at 1.46 Å, 1 Ca at 2.29 Å
Volume 430.2 Å³ per formula unit, formation energy −2.724 eV/atom

Cu3Y8Sn3S21
Space group P2_1 (No. 4), 70 atoms in the conventional cell
Cell: a = 9.500 Å, b = 18.740 Å, c = 9.545 Å, β = 118.19 °
Y ×2 at 0.8606 0.7204 0.7013; neighbours 8 S at 2.71–3.46 Å
Y ×2 at 0.8811 0.3758 0.7013; neighbours 8 S at 2.68–3.58 Å
Y ×2 at 0.8785 0.0454 0.7262; neighbours 8 S at 2.71–3.63 Å
Y ×2 at 0.6537 0.8802 0.8798; neighbours 7 S at 2.74–2.91 Å
Y ×2 at 0.6510 0.5410 0.8632; neighbours 7 S at 2.71–3.09 Å
Y ×2 at 0.6627 0.2112 0.8743; neighbours 8 S at 2.69–3.68 Å
Y ×2 at 0.7064 0.5438 0.3469; neighbours 7 S at 2.69–3.07 Å
Y ×2 at 0.7178 0.2060 0.3546; neighbours 9 S at 2.73–3.68 Å
Cu ×2 at 0.4762 0.6271 0.5012; neighbours 4 S at 2.23–2.31 Å
Cu ×2 at 0.4798 0.3394 0.5288; neighbours 3 S at 2.16–2.29 Å
Cu ×2 at 0.5145 0.9856 0.5160; neighbours 3 S at 2.27–2.29 Å
Sn ×2 at 0.1609 0.9010 0.8298; neighbours 4 S at 2.37–2.38 Å
Sn ×2 at 0.1517 0.5609 0.8277; neighbours 4 S at 2.34–2.41 Å
Sn ×2 at 0.1802 0.2353 0.8246; neighbours 4 S at 2.36–2.39 Å
S ×2 at 0.8204 0.9372 0.1842; neighbours 1 Sn at 2.34 Å, 2 Y at 2.76–2.78 Å
S ×2 at 0.8196 0.6078 0.1606; neighbours 1 Sn at 2.39 Å, 3 Y at 2.75–2.81 Å
S ×2 at 0.8349 0.2745 0.1714; neighbours 1 Sn at 2.37 Å, 3 Y at 2.75–2.79 Å
S ×2 at 0.0590 0.9596 0.9842; neighbours 1 Sn at 2.38 Å, 3 Y at 2.76–3.19 Å
S ×2 at 0.0456 0.6272 0.9700; neighbours 1 Sn at 2.39 Å, 3 Y at 2.91–3.05 Å
S ×2 at 0.0692 0.2909 0.9754; neighbours 1 Sn at 2.39 Å, 3 Y at 2.86–3.13 Å
S ×2 at 0.9797 0.7836 0.4328; neighbours 1 Sn at 2.37 Å, 3 Y at 2.82–3.46 Å
S ×2 at 0.9726 0.4608 0.4176; neighbours 1 Sn at 2.37 Å, 3 Y at 2.77–3.58 Å
S ×2 at 0.9917 0.1242 0.4200; neighbours 1 Sn at 2.41 Å, 3 Y at 2.82–3.07 Å
S ×2 at 0.5583 0.7813 0.0363; neighbours 1 Sn at 2.36 Å, 3 Y at 2.79–3.68 Å
S ×2 at 0.5838 0.4566 0.0664; neighbours 1 Sn at 2.38 Å, 3 Y at 2.80–2.91 Å
S ×2 at 0.5967 0.1219 0.0729; neighbours 1 Sn at 2.40 Å, 3 Y at 2.81–3.09 Å
S ×2 at 0.3498 0.8471 0.2216; neighbours 1 Cu at 2.16 Å, 2 Y at 2.68 Å
S ×2 at 0.3785 0.5199 0.2263; neighbours 1 Cu at 2.27 Å, 4 Y at 2.73–3.68 Å
S ×2 at 0.3846 0.1761 0.2512; neighbours 1 Cu at 2.29 Å, 3 Y at 2.71–2.89 Å
S ×2 at 0.2334 0.6810 0.3438; neighbours 1 Cu at 2.31 Å, 3 Y at 2.71–2.75 Å
S ×2 at 0.2408 0.3590 0.3393; neighbours 1 Cu at 2.16 Å, 3 Y at 2.73–3.63 Å
S ×2 at 0.2501 0.0095 0.3613; neighbours 1 Cu at 2.28 Å, 3 Y at 2.69–2.78 Å
S ×2 at 0.3722 0.8434 0.6032; neighbours 1 Cu at 2.29 Å, 3 Y at 2.80–2.83 Å
S ×2 at 0.3537 0.5488 0.5910; neighbours 2 Cu at 2.28 Å, 3 Y at 2.78–3.12 Å
S ×2 at 0.3831 0.1807 0.6015; neighbours 1 Cu at 2.23 Å, 3 Y at 2.76–2.82 Å
Volume 748.8 Å³ per formula unit, formation energy −1.503 eV/atom